# Crystal structures (computed, machine-learned potential, ±0.05 eV per atom)

Dy4GaSbS9
Space group Aea2 (No. 41), 120 atoms in the conventional cell
Cell: a = 13.442 Å, b = 13.793 Å, c = 13.930 Å
Dy ×8 at 0.1835 0.3342 0.7091
Dy ×8 at 0.3118 0.1096 0.9818
Dy ×8 at 0.1000 0.3296 0.9926
Dy ×8 at 0.3977 0.3894 0.9394
Ga ×8 at 0.4093 0.6054 0.2179
Sb ×8 at 0.1147 0.5784 0.2501
S ×8 at 0.0999 0.0892 0.9248
S ×8 at 0.4189 0.4046 0.7417
S ×8 at 0.3027 0.5116 0.3068
S ×8 at 0.3102 0.6997 0.1222
S ×4 at 0.0000 0.5000 0.6235
S ×8 at 0.0114 0.3050 0.8127
S ×8 at 0.0688 0.7465 0.0656
S ×8 at 0.2511 0.4427 0.5608
S ×4 at 0.0000 0.5000 0.9997
S ×8 at 0.2549 0.2672 0.8769
Volume 322.9 Å³ per formula unit, formation energy -27.30 eV per formula unit

DyTi2Ga4
Space group I4/mmm (No. 139), 14 atoms in the conventional cell
Cell: a = 6.714 Å, c = 5.451 Å
Dy ×2 at 0.5000 0.5000 0.5000
Ti ×4 at 0.0000 0.5000 0.2500
Ga ×8 at 0.8031 0.8031 0.5000
Volume 122.8 Å³ per formula unit, formation energy -4.23 eV per formula unit

DyZnGa
Space group P6_3/mmc (No. 194), 6 atoms in the conventional cell
Cell: a = 4.379 Å, c = 7.130 Å
Dy ×2 at 0.0000 0.0000 0.5000
Zn ×2 at 0.3333 0.6667 0.7500
Ga ×2 at 0.3333 0.6667 0.2500
Volume 59.2 Å³ per formula unit, formation energy -1.92 eV per formula unit

Dy2ZnGa
Space group Fm-3m (No. 225), 16 atoms in the conventional cell
Cell: a = 7.054 Å
Dy ×8 at 0.2500 0.2500 0.7500
Zn ×4 at 0.5000 0.0000 0.5000
Ga ×4 at 0.5000 0.5000 0.5000
Volume 87.7 Å³ per formula unit, formation energy -2.20 eV per formula unit

GdDy
Space group P-6m2 (No. 187), 2 atoms in the conventional cell
Cell: a = 3.575 Å, c = 5.717 Å
Gd ×1 at 0.3333 0.6667 0.5000
Dy ×1 at 0.6667 0.3333 0.0000
Volume 63.3 Å³ per formula unit, formation energy 0.02 eV per formula unit

GdDyIr2
Space group Fm-3m (No. 225), 16 atoms in the conventional cell
Cell: a = 6.823 Å
Gd ×4 at 0.0000 0.5000 0.5000
Dy ×4 at 0.5000 0.0000 0.0000
Ir ×8 at 0.2500 0.2500 0.2500
Volume 79.4 Å³ per formula unit, formation energy -2.89 eV per formula unit